Crystal structures of Cs3CeCl6 (computed, from a machine-learned potential, ±7 meV/atom)

A) Fm-3m, 414.4 Å³ per formula unit, relative energy 97 meV/atom; a = 11.835 Å
   Cs: 6 to 12 Cl at 3.20–4.19 Å
   Ce: 6 Cl at 2.72 Å
   Cl: 1 Ce at 2.72 Å, 5 Cs at 3.20–4.19 Å

B) C2/c, 353.5 Å³ per formula unit, relative energy 0 meV/atom; a = 26.990 Å, b = 8.159 Å, c = 13.011 Å, β = 99.3 °
   Cs: 8 to 11 Cl at 3.35–4.50 Å
   Ce: 6 Cl at 2.72–2.76 Å
   Cl: 1 Ce at 2.72–2.76 Å, 4 to 5 Cs at 3.35–4.50 Å

* * *

Crystal structures of Cs3Cr2I9

1) R-3c, 545.4 Å³ per formula unit, relative energy 16 meV/atom
   Cs: 12 I at 3.90–4.20 Å
   Cr: 6 I at 2.68–2.78 Å
   I: 2 Cr at 2.78 Å, 4 Cs at 4.02–4.12 Å
   I: 1 Cr at 2.68 Å, 4 Cs at 3.90–4.20 Å

2) P6_3/mmc, 545.6 Å³ per formula unit, relative energy 0 meV/atom
   Cs: 12 I at 3.91–4.27 Å
   Cs: 12 I at 3.98 Å
   Cr: 6 I at 2.67–2.79 Å
   I: 1 Cr at 2.67 Å, 4 Cs at 3.91–3.99 Å
   I: 2 Cr at 2.79 Å, 4 Cs at 3.98–4.27 Å

* * *

Crystal structures of Cs3DyO3 (±5 kJ/mol)

1) P2_1/c, 189.9 Å³ per formula unit, energy above the lowest 4.0 kJ/mol; a = 7.733 Å, b = 14.818 Å, c = 7.379 Å, β = 116.0 °
   Cs (0.733, 0.041, 0.492): 5 O at 2.89–3.64 Å
   Cs (0.538, 0.308, 0.401): 4 O at 2.89–3.26 Å
   Cs (0.928, 0.797, 0.651): 6 O at 2.86–3.76 Å
   Dy (0.831, 0.560, 0.516): 4 O at 2.10–2.22 Å
   O (0.887, 0.416, 0.479): 2 Dy at 2.19–2.22 Å, 4 Cs at 2.97–3.76 Å
   O (0.379, 0.132, 0.226): 1 Dy at 2.11 Å, 6 Cs at 2.91–3.68 Å
   O (0.169, 0.397, 0.212): 1 Dy at 2.10 Å, 5 Cs at 2.86–3.25 Å

2) C2/m, 184.3 Å³ per formula unit, energy above the lowest 0.0 kJ/mol; a = 7.897 Å, b = 12.560 Å, c = 7.560 Å, β = 100.5 °
   Cs (0.857, 0.500, 0.148): 5 O at 2.77–3.30 Å
   Cs (0.000, 0.793, 0.000): 6 O at 2.88–3.74 Å
   Cs (0.000, 0.736, 0.500): 6 O at 3.05–3.63 Å
   Dy (0.674, 0.500, 0.653): 4 O at 2.11–2.20 Å
   O (0.605, 0.500, 0.359): 2 Dy at 2.18 Å, 5 Cs at 2.77–3.74 Å
   O (0.801, 0.637, 0.770): 1 Dy at 2.11 Å, 6 Cs at 2.88–3.31 Å

* * *

Crystal structures of Cs3ErO3

1) P2_1/c, 181.5 Å³ per formula unit, energy above the lowest 0.0 kJ/mol; a = 8.055 Å, b = 7.482 Å, c = 12.089 Å, β = 94.7 °
   Cs (0.148, 0.659, 0.576): 5 O at 2.87–4.01 Å
   Cs (0.557, 0.378, 0.659): 7 O at 2.92–3.89 Å
   Cs (0.118, 0.181, 0.689): 5 O at 2.82–3.43 Å
   Er (0.656, 0.910, 0.571): 4 O at 2.08–2.18 Å
   O (0.748, 0.651, 0.552): 1 Er at 2.10 Å, 6 Cs at 2.92–3.43 Å
   O (0.390, 0.949, 0.586): 2 Er at 2.17 Å, 5 Cs at 2.91–3.89 Å
   O (0.791, 0.050, 0.697): 1 Er at 2.08 Å, 6 Cs at 2.82–4.01 Å
2) C2/m, 182.6 Å³ per formula unit, energy above the lowest 8.5 kJ/mol; a = 7.874 Å, b = 12.539 Å, c = 7.534 Å, β = 100.9 °
   Cs (0.500, 0.708, 0.000): 6 O at 2.88–3.73 Å
   Cs (0.500, 0.765, 0.500): 6 O at 3.06–3.63 Å
   Cs (0.357, 0.000, 0.148): 5 O at 2.77–3.29 Å
   Er (0.172, 0.000, 0.653): 4 O at 2.09–2.17 Å
   O (0.299, 0.863, 0.769): 1 Er at 2.09 Å, 6 Cs at 2.88–3.30 Å
   O (0.105, 0.000, 0.359): 2 Er at 2.16 Å, 5 Cs at 2.77–3.73 Å

* * *

Crystal structures of Cs3Fe2Cl9 (±9 kJ/mol)

a) P6_3/mmc, 389.8 Å³ per formula unit, energy above the lowest 0.0 kJ/mol
   Cs: 12 Cl at 3.58–3.72 Å
   Cs: 12 Cl at 3.56–3.58 Å
   Fe: 6 Cl at 2.27–2.52 Å
   Cl: 1 Fe at 2.27 Å, 4 Cs at 3.56–3.60 Å
   Cl: 2 Fe at 2.52 Å, 4 Cs at 3.58–3.72 Å

b) P-3m1, 377.3 Å³ per formula unit, energy above the lowest 44.7 kJ/mol
   Cs: 12 Cl at 3.53–3.61 Å
   Cs: 12 Cl at 3.49–3.53 Å
   Fe: 6 Cl at 2.27–2.58 Å
   Cl: 1 Fe at 2.27 Å, 4 Cs at 3.49–3.59 Å
   Cl: 2 Fe at 2.58 Å, 4 Cs at 3.53–3.61 Å

* * *

Crystal structures of Cs3GaO3 (±7 meV/atom)

A) C2/m, 158.3 Å³ per formula unit, energy above the lowest 0 meV/atom; a = 7.638 Å, b = 11.993 Å, c = 7.171 Å, β = 105.5 °
   Cs (0.371, 0.000, 0.662): 5 O at 2.87–3.12 Å
   Cs (0.500, 0.299, 0.500): 6 O at 2.92–3.52 Å
   Cs (0.500, 0.238, 0.000): 6 O at 2.92–3.41 Å
   Ga (0.157, 0.000, 0.150): 4 O at 1.84–1.93 Å
   O (0.099, 0.000, 0.871): 2 Ga at 1.93 Å, 5 Cs at 2.87–3.52 Å
   O (0.274, 0.874, 0.267): 1 Ga at 1.84 Å, 6 Cs at 2.92–3.19 Å

B) P2_13, 187.7 Å³ per formula unit, energy above the lowest 100 meV/atom; a = 9.090 Å
   Cs (0.014, 0.014, 0.014): 3 O at 2.86 Å
   Cs (0.221, 0.279, 0.721): 6 O at 3.04–3.24 Å
   Cs (0.245, 0.745, 0.755): 6 O at 2.84–3.62 Å
   Ga (0.964, 0.036, 0.536): 3 O at 1.79 Å
   O (0.011, 0.203, 0.443): 1 Ga at 1.79 Å, 5 Cs at 2.84–3.62 Å

C) P2_1/c, 157.9 Å³ per formula unit, energy above the lowest 0 meV/atom; a = 8.015 Å, b = 7.021 Å, c = 11.290 Å, β = 96.3 °
   Cs (0.653, 0.829, 0.569): 5 O at 2.79–3.46 Å
   Cs (0.040, 0.118, 0.655): 7 O at 2.94–3.58 Å
   Cs (0.628, 0.324, 0.698): 5 O at 2.90–3.20 Å
   Ga (0.149, 0.573, 0.562): 4 O at 1.84–1.94 Å
   O (0.239, 0.809, 0.538): 1 Ga at 1.84 Å, 6 Cs at 2.97–3.31 Å
   O (0.912, 0.561, 0.585): 2 Ga at 1.93 Å, 5 Cs at 2.79–3.58 Å
   O (0.278, 0.439, 0.678): 1 Ga at 1.84 Å, 6 Cs at 2.90–3.56 Å